Crystal structures of Cu3N (calculated, ±3 kJ/mol)

A) I4/mmm, 44.0 Å³ per formula unit, energy above the lowest 110.5 kJ/mol; a = 2.801 Å, c = 11.206 Å
   Cu: 1 to 4 N at 1.98 Å
   N: 6 Cu at 1.98 Å

B) Pm-3m, 55.1 Å³ per formula unit, energy above the lowest 0.0 kJ/mol; a = 3.804 Å
   Cu: 2 N at 1.90 Å
   N: 6 Cu at 1.90 Å

C) P1, 53.9 Å³ per formula unit, energy above the lowest 20.4 kJ/mol; a = 7.538 Å, b = 7.553 Å, c = 7.571 Å, α = 90.0 °, β = 90.1 °, γ = 90.2 °
   Cu: 0 to 2 N at 1.86–1.93 Å, 0 to 11 Cu at 2.54–2.70 Å
   N: 5 to 6 Cu at 1.86–1.93 Å

D) P-3m1, 42.8 Å³ per formula unit, energy above the lowest 168.9 kJ/mol; a = 2.738 Å, c = 6.589 Å
   Cu: 0 to 3 N at 2.03 Å, 3 to 12 Cu at 2.56–2.74 Å
   N: 6 Cu at 2.03 Å

* * *

Crystal structures of Cu3O4 (±5 kJ/mol)

1) C2/c, 74.4 Å³ per formula unit, relative energy 0.0 kJ/mol; a = 8.821 Å, b = 7.432 Å, c = 5.970 Å, β = 130.5 °
   Cu (0.750, 0.750, 0.000): 4 O at 1.86 Å
   Cu (0.500, 0.500, 0.500): 6 O at 1.97 Å
   Cu (0.250, 0.250, 0.500): 4 O at 1.91–1.94 Å
   O (0.307, 0.495, 0.065): 4 Cu at 1.86–1.98 Å
   O (0.921, 0.256, 0.419): 3 Cu at 1.86–1.98 Å

2) Fm-3m, 87.8 Å³ per formula unit, relative energy 77.7 kJ/mol; a = 8.890 Å
   Cu (0.250, 0.000, 0.750): 4 O at 1.85 Å
   O (0.143, 0.357, 0.643): 3 Cu at 1.85 Å

* * *

Crystal structures of Cu3Sb (±3 kJ/mol)

A) Fm-3m, 58.3 Å³ per formula unit, energy above the lowest 33.2 kJ/mol
   Cu: 8 Cu at 2.67 Å, 6 Sb at 3.08 Å
   Cu: 4 Sb at 2.67 Å, 10 Cu at 2.67–3.08 Å
   Sb: 14 Cu at 2.67–3.08 Å
B) Pmmn, 57.5 Å³ per formula unit, energy above the lowest 0.0 kJ/mol
   Cu: 8 Cu at 2.63–2.92 Å, 4 Sb at 2.76 Å
   Cu: 8 Cu at 2.62–2.92 Å, 4 Sb at 2.71–2.83 Å
   Sb: 12 Cu at 2.71–2.83 Å
C) Pm-3m, 57.4 Å³ per formula unit, energy above the lowest 5.5 kJ/mol
   Cu: 4 Sb at 2.73 Å, 8 Cu at 2.73 Å
   Sb: 12 Cu at 2.73 Å